## Relaxed crystal structures (computed, from a machine-learned potential, ±1.2 kcal/mol per atom)

### Na2MgSiO4
Space group Pna2_1 (No. 33), 32 atoms in the conventional cell
Cell: a = 10.893 Å, b = 5.257 Å, c = 7.008 Å
Na ×4 at 0.0885 0.2618 0.1302; neighbours 5 O at 2.28–2.71 Å
Na ×4 at 0.3425 0.2914 0.3842; neighbours 5 O at 2.24–3.03 Å
Mg ×4 at 0.8424 0.1979 0.8805; neighbours 4 O at 1.92–1.96 Å
Si ×4 at 0.9061 0.6943 0.1324; neighbours 4 O at 1.63 Å
O ×4 at 0.8891 0.3881 0.1030; neighbours 1 Si at 1.63 Å, 1 Mg at 1.92 Å, 2 Na at 2.24–2.28 Å
O ×4 at 0.0523 0.7537 0.1608; neighbours 1 Si at 1.64 Å, 1 Mg at 1.94 Å, 3 Na at 2.26–2.71 Å
O ×4 at 0.8555 0.8382 0.9418; neighbours 1 Si at 1.63 Å, 1 Mg at 1.94 Å, 2 Na at 2.30–2.33 Å
O ×4 at 0.6709 0.2778 0.8231; neighbours 1 Si at 1.64 Å, 1 Mg at 1.96 Å, 3 Na at 2.31–3.03 Å
Volume 100.3 Å³ per formula unit, formation energy -517 kcal/mol

### Rb2LiMoCl6
Space group Fm-3m (No. 225), 40 atoms in the conventional cell
Cell: a = 9.921 Å
Rb ×8 at 0.7500 0.2500 0.2500; neighbours 12 Cl at 3.51 Å
Li ×4 at 0.5000 0.0000 0.0000; neighbours 6 Cl at 2.52 Å
Mo ×4 at 0.0000 0.5000 0.5000; neighbours 6 Cl at 2.44 Å
Cl ×24 at 0.2456 0.0000 0.0000; neighbours 1 Mo at 2.44 Å, 1 Li at 2.52 Å, 4 Rb at 3.51 Å
Volume 244.1 Å³ per formula unit, formation energy -418 kcal/mol

### VFe2Ga
Space group Fm-3m (No. 225), 16 atoms in the conventional cell
Cell: a = 5.721 Å
V ×4 at 0.5000 0.0000 0.0000; neighbours 8 Fe at 2.48 Å, 6 Ga at 2.86 Å
Ga ×4 at 0.5000 0.0000 0.5000; neighbours 8 Fe at 2.48 Å, 6 V at 2.86 Å
Fe ×8 at 0.2500 0.7500 0.7500; neighbours 4 Ga at 2.48 Å, 4 V at 2.48 Å, 6 Fe at 2.86 Å
Volume 46.8 Å³ per formula unit, formation energy -24 kcal/mol